# Relaxed crystal structures (calculated, ±1.5 kcal/mol per atom)

Li11Cr3Fe3O16
Space group P1 (No. 1), 33 atoms in the conventional cell
Cell: a = 5.718 Å, b = 5.830 Å, c = 9.709 Å, α = 87.34 °, β = 89.89 °, γ = 60.69 °
Li ×1 at 0.1222 0.7312 0.0502
Li ×1 at 0.8010 0.4074 0.5504
Li ×1 at 0.6184 0.7300 0.0412
Li ×1 at 0.6711 0.6309 0.7905
Li ×1 at 0.8084 0.7980 0.5604
Li ×1 at 0.3796 0.7943 0.5605
Li ×1 at 0.3125 0.3528 0.5256
Li ×1 at 0.3009 0.3694 0.2807
Li ×1 at 0.6121 0.2316 0.0535
Li ×1 at 0.1313 0.2311 0.0567
Li ×1 at 0.9725 0.0237 0.4815
Cr ×1 at 0.6640 0.1525 0.7817
Cr ×1 at 0.1566 0.6448 0.7898
Cr ×1 at 0.7998 0.8676 0.2840
Fe ×1 at 0.7986 0.3733 0.2813
Fe ×1 at 0.3072 0.8663 0.2838
Fe ×1 at 0.1764 0.1357 0.7832
O ×1 at 0.8488 0.8017 0.8876
O ×1 at 0.9455 0.5456 0.1742
O ×1 at 0.8357 0.2662 0.8921
O ×1 at 0.9670 0.0315 0.1667
O ×1 at 0.6374 0.7043 0.4092
O ×1 at 0.4731 0.0278 0.1676
O ×1 at 0.4861 0.5385 0.1732
O ×1 at 0.6549 0.1954 0.3902
O ×1 at 0.3243 0.7862 0.8898
O ×1 at 0.4917 0.4700 0.6736
O ×1 at 0.1283 0.7125 0.4035
O ×1 at 0.5014 0.9960 0.6728
O ×1 at 0.3372 0.3054 0.8969
O ×1 at 0.0119 0.4842 0.6737
O ×1 at 0.1098 0.2080 0.3955
O ×1 at 0.9919 0.9804 0.6686
Volume 281.9 Å³ per formula unit, formation energy -1557 kcal/mol

LiSrU2O6
Space group Cm (No. 8), 20 atoms in the conventional cell
Cell: a = 12.869 Å, b = 4.086 Å, c = 5.895 Å, β = 117.10 °
Sr ×2 at 0.8610 0.5000 0.3128
Li ×2 at 0.6721 0.0000 0.1235
U ×2 at 0.9854 0.0000 0.9378
U ×2 at 0.6689 0.0000 0.6209
O ×2 at 0.6584 0.5000 0.1005
O ×2 at 0.8165 0.0000 0.5344
O ×2 at 0.5286 0.0000 0.7457
O ×2 at 0.5295 0.0000 0.2118
O ×2 at 0.6535 0.5000 0.5959
O ×2 at 0.8181 0.0000 0.0021
Volume 138.0 Å³ per formula unit, formation energy -754 kcal/mol

Tc2GeSb
Space group Fm-3m (No. 225), 16 atoms in the conventional cell
Cell: a = 6.274 Å
Tc ×8 at 0.7500 0.7500 0.7500
Ge ×4 at 0.0000 0.5000 0.5000
Sb ×4 at 0.0000 0.5000 0.0000
Volume 61.7 Å³ per formula unit, formation energy -1 kcal/mol
Same arrangement of atoms: Pm2AgAu, Ac2ZnIn, LiSr2Pb, Lu2AuZn

Th2Ni17
Space group P6_3/mmc (No. 194), 38 atoms in the conventional cell
Cell: a = 8.307 Å, c = 8.039 Å
Th ×2 at 0.0000 0.0000 0.7500
Th ×2 at 0.6667 0.3333 0.2500
Ni ×4 at 0.6667 0.3333 0.6025
Ni ×6 at 0.0000 0.5000 0.5000
Ni ×12 at 0.9553 0.6269 0.7500
Ni ×12 at 0.3314 0.1657 0.4801
Volume 240.2 Å³ per formula unit, formation energy -109 kcal/mol
Same arrangement of atoms: Dy2Ni17, Ho2Co17, Nd2Ni17, Gd2Ni17

Sr3Pb
Space group Pm-3m (No. 221), 4 atoms in the conventional cell
Cell: a = 5.335 Å
Sr ×3 at 0.5000 0.0000 0.5000
Pb ×1 at 0.0000 0.0000 0.0000
Volume 151.9 Å³ per formula unit, formation energy -35 kcal/mol
Same arrangement of atoms: VPt3, Ni3Sn, Yb3Cu, MnCd3

Pd3F
Space group Fm-3m (No. 225), 16 atoms in the conventional cell
Cell: a = 6.040 Å
Pd ×8 at 0.2500 0.7500 0.7500
Pd ×4 at 0.5000 0.0000 0.0000
F ×4 at 0.5000 0.0000 0.5000
Volume 55.1 Å³ per formula unit, formation energy 14 kcal/mol
Same arrangement of atoms: Rh3F

# Relaxed crystal structures (±0.05 eV per atom)

### H3PO3
Space group Pna2_1 (No. 33), 56 atoms in the conventional cell
Cell: a = 8.022 Å, b = 10.484 Å, c = 7.492 Å
P ×4 at 0.5484 0.3890 0.0127
P ×4 at 0.4294 0.1225 0.4646
H ×4 at 0.2907 0.4599 0.0230
H ×4 at 0.6859 0.2228 0.9148
H ×4 at 0.5546 0.5895 0.9204
H ×4 at 0.5192 0.2660 0.6569
H ×4 at 0.4235 0.0863 0.1771
H ×4 at 0.6918 0.0450 0.4510
O ×4 at 0.3468 0.3847 0.9757
O ×4 at 0.5918 0.2750 0.8745
O ×4 at 0.6000 0.5076 0.8793
O ×4 at 0.4896 0.2628 0.5298
O ×4 at 0.4607 0.1536 0.2584
O ×4 at 0.5872 0.0333 0.5170
Volume 78.8 Å³ per formula unit, formation energy -9.25 eV per formula unit

---

### TmTi2Ga4
Space group I4/mmm (No. 139), 14 atoms in the conventional cell
Cell: a = 6.677 Å, c = 5.452 Å
Tm ×2 at 0.5000 0.5000 0.5000
Ti ×4 at 0.5000 0.0000 0.7500
Ga ×8 at 0.8027 0.8027 0.5000
Volume 121.6 Å³ per formula unit, formation energy -4.17 eV per formula unit
Same arrangement of atoms: ErMo2Al4, ZrTi2Ga4, LuTi2Ga4, ScV2Ga4

---

### MgFe8O14F2
Space group P1 (No. 1), 25 atoms in the conventional cell
Cell: a = 4.925 Å, b = 4.935 Å, c = 11.725 Å, α = 88.53 °, β = 88.59 °, γ = 77.37 °
Mg ×1 at 0.7485 0.7527 0.3704
Fe ×1 at 0.9118 0.9257 0.9990
Fe ×1 at 0.0379 0.0366 0.2364
Fe ×1 at 0.9929 0.9969 0.5179
Fe ×1 at 0.1139 0.1348 0.7509
Fe ×1 at 0.4823 0.4863 0.1140
Fe ×1 at 0.5665 0.5764 0.6452
Fe ×1 at 0.5536 0.5016 0.8771
Fe ×1 at 0.4038 0.4064 0.3498
O ×1 at 0.7671 0.1662 0.1205
O ×1 at 0.8358 0.2524 0.6351
O ×1 at 0.8405 0.2068 0.8763
O ×1 at 0.7626 0.1598 0.3738
O ×1 at 0.6849 0.6695 0.9956
O ×1 at 0.6084 0.6131 0.2422
O ×1 at 0.7288 0.7403 0.5330
O ×1 at 0.7108 0.6916 0.7769
O ×1 at 0.3609 0.3534 0.9866
O ×1 at 0.2623 0.2758 0.2275
O ×1 at 0.3710 0.3696 0.7554
O ×1 at 0.1712 0.7792 0.1158
O ×1 at 0.1573 0.7657 0.3744
O ×1 at 0.2418 0.8436 0.6395
F ×1 at 0.2520 0.2546 0.4822
F ×1 at 0.2249 0.8325 0.8766
Volume 278.0 Å³ per formula unit, formation energy -38.30 eV per formula unit